# Relaxed crystal structure (calculated, ±5 kJ/mol per atom)

MgH6C2O6
Space group P2_1/c (No. 14), 60 atoms in the conventional cell
Cell: a = 8.573 Å, b = 7.031 Å, c = 9.360 Å, β = 98.15 °
Mg ×2 at 0.5000 0.0000 0.0000
Mg ×2 at 0.0000 0.5000 0.0000
H ×4 at 0.7084 0.6094 0.0105
H ×4 at 0.7338 0.3926 0.0477
H ×4 at 0.8325 0.5308 0.3845
H ×4 at 0.4173 0.7128 0.2269
H ×4 at 0.9664 0.8452 0.2253
H ×4 at 0.8003 0.8979 0.2637
C ×4 at 0.5286 0.7778 0.2745
C ×4 at 0.8277 0.3900 0.4339
O ×4 at 0.5933 0.8930 0.1992
O ×4 at 0.5833 0.7311 0.4014
O ×4 at 0.9380 0.2765 0.4212
O ×4 at 0.7112 0.3528 0.4979
O ×4 at 0.7797 0.5192 0.0660
O ×4 at 0.9109 0.8863 0.3042
Volume 139.6 Å³ per formula unit, formation energy -1986 kJ/mol